Relaxed crystal structure (calculated, from a machine-learned potential, ±0.7 kcal/mol per atom)

MgCo3NiO8
Space group R-3m (No. 166), 39 atoms in the conventional cell
Cell: a = 5.578 Å, c = 14.441 Å
Mg ×3 at 0.0000 0.0000 0.5000; neighbours 6 O at 2.12 Å
Co ×9 at 0.6667 0.8333 0.3333; neighbours 6 O at 1.86–1.88 Å
Ni ×3 at 0.3333 0.6667 0.6667; neighbours 6 O at 1.92 Å
O ×18 at 0.8369 0.6738 0.4021; neighbours 2 Co at 1.88 Å, 1 Ni at 1.92 Å, 1 Mg at 2.12 Å
O ×6 at 0.3333 0.6667 0.3977; neighbours 3 Co at 1.86 Å
Volume 129.7 Å³ per formula unit, formation energy -405 kcal/mol